# Sc2RhPt polymorphs (calculated, ±3 kJ/mol)

A) Fm-3m, 67.6 Å³ per formula unit, relative energy 0.5 kJ/mol; a = 6.465 Å
   Sc (0.250, 0.750, 0.250): 4 Rh at 2.80 Å, 4 Pt at 2.80 Å, 6 Sc at 3.23 Å
   Pt (0.000, 0.000, 0.000): 8 Sc at 2.80 Å, 6 Rh at 3.23 Å
   Rh (0.500, 0.500, 0.500): 8 Sc at 2.80 Å, 6 Pt at 3.23 Å

B) Cmmm, 67.5 Å³ per formula unit, relative energy 0.0 kJ/mol; a = 6.337 Å, b = 6.568 Å, c = 3.246 Å
   Sc (0.250, 0.750, 0.000): 4 Rh at 2.80 Å, 4 Pt at 2.80 Å, 6 Sc at 3.17–3.28 Å
   Pt (0.500, 0.000, 0.500): 8 Sc at 2.80 Å, 4 Rh at 3.17–3.28 Å, 2 Pt at 3.25 Å
   Rh (0.000, 0.000, 0.500): 8 Sc at 2.80 Å, 4 Pt at 3.17–3.28 Å, 2 Rh at 3.25 Å

* * *

# Sc2Si2O7 polymorphs (±1.7 kcal/mol)

A) C2/m, 125.3 Å³ per formula unit, energy above the lowest 0.0 kcal/mol
   Sc: 6 O at 2.08–2.18 Å
   Si: 4 O at 1.60–1.63 Å
   O: 1 Si at 1.63 Å, 2 Sc at 2.08–2.18 Å
   O: 2 Si at 1.60 Å
   O: 1 Si at 1.62 Å, 2 Sc at 2.09 Å
B) Fd-3m, 99.0 Å³ per formula unit, energy above the lowest 16.1 kcal/mol
   Sc: 8 O at 2.00–2.31 Å
   Si: 6 O at 1.77 Å
   O: 2 Si at 1.77 Å, 2 Sc at 2.31 Å
   O: 4 Sc at 2.00 Å